## Crystal structure (computed, ±5 kJ/mol per atom)

### Ba5In4Bi5
Space group P4nc (No. 104), 28 atoms in the conventional cell
Cell: a = 10.546 Å, c = 8.920 Å
Ba ×2 at 0.0000 0.0000 0.1998
Ba ×8 at 0.1895 0.6071 0.3734
In ×8 at 0.6832 0.5716 0.0320
Bi ×2 at 0.0000 0.0000 0.8164
Bi ×8 at 0.8922 0.6910 0.1910
Volume 496.0 Å³ per formula unit, formation energy -1124 kJ/mol